## Relaxed crystal structures (calculated, from a machine-learned potential, ±1.2 kcal/mol per atom)

Fe3RhMo6N2
Space group P2_1 (No. 4), 24 atoms in the conventional cell
Cell: a = 6.694 Å, b = 6.700 Å, c = 6.697 Å, β = 90.31 °
Fe ×2 at 0.1802 0.1802 0.5676
Fe ×2 at 0.0661 0.9308 0.3238
Fe ×2 at 0.5739 0.5703 0.1871
Mo ×2 at 0.5482 0.3763 0.5433
Mo ×2 at 0.0481 0.1250 0.9532
Mo ×2 at 0.1203 0.7934 0.7017
Mo ×2 at 0.6273 0.7046 0.7982
Mo ×2 at 0.7058 0.9516 0.1280
Mo ×2 at 0.7939 0.0476 0.6247
Rh ×2 at 0.6836 0.3165 0.9330
N ×2 at 0.3753 0.6267 0.6271
N ×2 at 0.8750 0.8770 0.8771
Volume 150.2 Å³ per formula unit, formation energy -54 kcal/mol

Tb3Ce
Space group I4/mmm (No. 139), 8 atoms in the conventional cell
Cell: a = 5.034 Å, c = 10.006 Å
Tb ×4 at 0.0000 0.5000 0.2500
Tb ×2 at 0.5000 0.5000 0.0000
Ce ×2 at 0.0000 0.0000 0.0000
Volume 126.8 Å³ per formula unit, formation energy 4 kcal/mol
Same arrangement of atoms: LaPr3, PrTm3, NbNi3